## Relaxed crystal structures (computed, machine-learned potential, ±1.2 kcal/mol per atom)

### Na2LiMnCPO7
Space group Pc (No. 7), 52 atoms in the conventional cell
Cell: a = 8.761 Å, b = 6.673 Å, c = 10.111 Å, β = 91.22 °
Na ×2; neighbours 7 O at 2.25–3.01 Å
Na ×2; neighbours 7 O at 2.30–2.99 Å
Na ×2; neighbours 7 O at 2.29–2.76 Å
Na ×2; neighbours 7 O at 2.26–2.95 Å
Li ×2; neighbours 4 O at 2.02–2.21 Å
Li ×2; neighbours 4 O at 1.93–2.20 Å
Mn ×2; neighbours 5 O at 2.05–2.17 Å
Mn ×2; neighbours 6 O at 2.14–2.30 Å
P ×2; neighbours 4 O at 1.53–1.55 Å
P ×2; neighbours 4 O at 1.54 Å
C ×2; neighbours 3 O at 1.28 Å
C ×2; neighbours 3 O at 1.28 Å
O ×2; neighbours 1 C at 1.28 Å, 1 Li at 2.05 Å, 3 Na at 2.34–2.69 Å
O ×2; neighbours 1 C at 1.29 Å, 1 Li at 1.97 Å, 2 Na at 2.60–3.01 Å
O ×2; neighbours 1 C at 1.28 Å, 1 Mn at 2.10 Å, 1 Na at 2.30 Å
O ×2; neighbours 1 P at 1.54 Å, 1 Li at 2.06 Å, 1 Mn at 2.17 Å, 2 Na at 2.48–2.99 Å
O ×2; neighbours 1 P at 1.53 Å, 1 Mn at 2.12 Å, 2 Na at 2.36–2.39 Å
O ×2; neighbours 1 P at 1.55 Å, 1 Li at 2.02 Å, 1 Mn at 2.14 Å, 1 Na at 2.52 Å
O ×2; neighbours 1 P at 1.54 Å, 1 Mn at 2.12 Å, 1 Li at 2.21 Å, 1 Na at 2.39 Å
O ×2; neighbours 1 P at 1.53 Å, 1 Mn at 2.14 Å, 2 Na at 2.28–2.31 Å
O ×2; neighbours 1 P at 1.54 Å, 1 Mn at 2.05 Å, 2 Na at 2.39–2.40 Å
O ×2; neighbours 1 P at 1.54 Å, 1 Mn at 2.16 Å, 1 Li at 2.20 Å, 2 Na at 2.43–2.76 Å
O ×2; neighbours 1 P at 1.54 Å, 1 Mn at 2.14 Å, 1 Li at 2.19 Å, 2 Na at 2.39–2.95 Å
O ×2; neighbours 1 C at 1.29 Å, 1 Mn at 2.30 Å, 3 Na at 2.38–2.48 Å
O ×2; neighbours 1 C at 1.28 Å, 3 Na at 2.25–2.63 Å, 1 Mn at 2.30 Å
O ×2; neighbours 1 C at 1.28 Å, 1 Li at 1.93 Å, 2 Na at 2.26–2.29 Å
Volume 147.8 Å³ per formula unit, formation energy -689 kcal/mol

### MgZn2Mn4O8
Space group Imm2 (No. 44), 30 atoms in the conventional cell
Cell: a = 5.886 Å, b = 6.595 Å, c = 8.454 Å
Mg ×2; neighbours 4 O at 1.89–2.05 Å
Mn ×2; neighbours 6 O at 2.07–2.26 Å
Mn ×2; neighbours 6 O at 2.07–2.45 Å
Mn ×4; neighbours 5 O at 1.91–2.01 Å, 1 Mn at 2.79 Å
Zn ×4; neighbours 6 O at 2.06–2.30 Å
O ×4; neighbours 3 Mn at 2.01–2.17 Å, 2 Zn at 2.30 Å
O ×4; neighbours 3 Mn at 2.01–2.15 Å, 1 Mg at 2.05 Å, 1 Zn at 2.18 Å
O ×4; neighbours 3 Mn at 1.91–2.07 Å, 1 Zn at 2.16 Å
O ×4; neighbours 1 Mg at 1.89 Å, 2 Zn at 2.06 Å, 2 Mn at 2.26–2.45 Å
Volume 164.1 Å³ per formula unit, formation energy -664 kcal/mol

### K15Os7N19
Space group P-1 (No. 2), 82 atoms in the conventional cell
Cell: a = 6.693 Å, b = 12.222 Å, c = 18.701 Å, α = 90.17 °, β = 96.01 °, γ = 99.15 °
K ×2; neighbours 8 N at 2.75–3.61 Å
K ×2; neighbours 6 N at 2.65–3.27 Å
K ×2; neighbours 5 N at 2.70–3.32 Å
K ×2; neighbours 7 N at 2.71–3.36 Å
K ×2; neighbours 5 N at 2.61–3.42 Å
K ×2; neighbours 6 N at 2.76–3.35 Å
K ×2; neighbours 6 N at 2.67–2.90 Å
K ×2; neighbours 6 N at 2.73–3.41 Å
K ×2; neighbours 7 N at 2.73–3.47 Å
K ×2; neighbours 6 N at 2.71–3.49 Å
K ×2; neighbours 6 N at 2.64–3.46 Å
K ×2; neighbours 6 N at 2.71–3.49 Å
K ×2; neighbours 6 N at 2.72–3.45 Å
K ×2; neighbours 6 N at 2.57–3.54 Å
K ×1; neighbours 8 N at 2.83–3.33 Å
K ×1; neighbours 8 N at 2.90–3.50 Å
Os ×2; neighbours 4 N at 1.76–1.99 Å
Os ×2; neighbours 4 N at 1.76–2.04 Å
Os ×2; neighbours 4 N at 1.74–2.04 Å
Os ×2; neighbours 4 N at 1.79–1.84 Å
Os ×2; neighbours 4 N at 1.75–1.99 Å
Os ×2; neighbours 4 N at 1.80–1.87 Å
Os ×2; neighbours 4 N at 1.80–1.86 Å
N ×2; neighbours 1 Os at 1.76 Å, 5 K at 2.70–2.90 Å
N ×2; neighbours 2 Os at 1.84–2.04 Å, 6 K at 2.80–3.61 Å
N ×2; neighbours 1 Os at 1.80 Å, 5 K at 2.72–2.92 Å
N ×2; neighbours 2 Os at 1.84–1.99 Å, 4 K at 2.70–3.45 Å
N ×2; neighbours 2 Os at 1.90 Å, 4 K at 2.80–3.49 Å
N ×2; neighbours 1 Os at 1.74 Å, 6 K at 2.75–3.47 Å
N ×2; neighbours 1 Os at 1.79 Å, 5 K at 2.65–3.10 Å
N ×2; neighbours 2 Os at 1.82–2.04 Å, 5 K at 2.83–3.37 Å
N ×2; neighbours 1 Os at 1.81 Å, 6 K at 2.76–3.24 Å
N ×2; neighbours 1 Os at 1.80 Å, 5 K at 2.69–2.87 Å
N ×2; neighbours 2 Os at 1.87–2.00 Å, 4 K at 2.81–3.08 Å
N ×2; neighbours 1 Os at 1.75 Å, 5 K at 2.57–3.50 Å
N ×2; neighbours 2 Os at 1.86–1.96 Å, 4 K at 2.67–3.46 Å
N ×2; neighbours 2 Os at 1.83–1.93 Å, 4 K at 2.63–3.10 Å
N ×2; neighbours 1 Os at 1.80 Å, 6 K at 2.79–3.42 Å
N ×2; neighbours 2 Os at 1.95–1.99 Å, 4 K at 2.61–3.54 Å
N ×2; neighbours 2 Os at 1.86 Å, 5 K at 2.95–3.49 Å
N ×2; neighbours 1 Os at 1.76 Å, 6 K at 2.58–3.35 Å
N ×2; neighbours 1 Os at 1.80 Å, 5 K at 2.73–3.41 Å
Volume 750.8 Å³ per formula unit, formation energy 147 kcal/mol

### Cs11Tl6Cl29
Space group C2/m (No. 12), 92 atoms in the conventional cell
Cell: a = 42.035 Å, b = 7.370 Å, c = 9.139 Å, β = 90.68 °
Cs ×2; neighbours 12 Cl at 3.60–3.69 Å
Cs ×4; neighbours 10 Cl at 3.40–3.69 Å
Cs ×4; neighbours 12 Cl at 3.53–4.44 Å
Cs ×4; neighbours 11 Cl at 3.53–3.76 Å
Cs ×4; neighbours 10 Cl at 3.45–3.69 Å
Cs ×4; neighbours 12 Cl at 3.64–3.90 Å
Tl ×4; neighbours 6 Cl at 2.48–2.77 Å
Tl ×4; neighbours 6 Cl at 2.43–2.92 Å
Tl ×4; neighbours 6 Cl at 2.49–2.70 Å
Cl ×4; neighbours 1 Tl at 2.48 Å, 4 Cs at 3.55–3.69 Å
Cl ×8; neighbours 1 Tl at 2.49 Å, 4 Cs at 3.53–3.69 Å
Cl ×4; neighbours 1 Tl at 2.44 Å, 4 Cs at 3.61–3.69 Å
Cl ×8; neighbours 1 Tl at 2.50 Å, 4 Cs at 3.53–3.60 Å
Cl ×8; neighbours 2 Tl at 2.60–2.92 Å, 4 Cs at 3.57–3.75 Å
Cl ×8; neighbours 1 Tl at 2.50 Å, 5 Cs at 3.50–4.44 Å
Cl ×4; neighbours 1 Tl at 2.50 Å, 4 Cs at 3.40–3.69 Å
Cl ×2; neighbours 2 Tl at 2.70 Å, 4 Cs at 3.69–3.73 Å
Cl ×4; neighbours 1 Tl at 2.54 Å, 5 Cs at 3.42–3.90 Å
Cl ×4; neighbours 1 Tl at 2.43 Å, 4 Cs at 3.63–3.72 Å
Cl ×4; neighbours 2 Tl at 2.77 Å, 4 Cs at 3.47–3.62 Å
Volume 1415.5 Å³ per formula unit, formation energy -1732 kcal/mol